## Crystal structures (computed, ±0.07 eV per atom)

Tb2Ni2Al
Space group Immm (No. 71), 10 atoms in the conventional cell
Cell: a = 4.152 Å, b = 5.383 Å, c = 8.401 Å
Tb ×4 at 0.5000 0.0000 0.2016; neighbours 6 Ni at 2.88–2.96 Å, 4 Al at 3.18–3.25 Å, 7 Tb at 3.39–4.15 Å
Al ×2 at 0.5000 0.5000 0.0000; neighbours 4 Ni at 2.52 Å, 8 Tb at 3.18–3.25 Å
Ni ×4 at 0.5000 0.2641 0.5000; neighbours 2 Al at 2.52 Å, 2 Ni at 2.54–2.84 Å, 6 Tb at 2.88–2.96 Å
Volume 93.9 Å³ per formula unit, formation energy -2.64 eV per formula unit

TbNiAl2
Space group Cmcm (No. 63), 16 atoms in the conventional cell
Cell: a = 4.050 Å, b = 10.157 Å, c = 6.863 Å
Tb ×4 at 0.5000 0.0613 0.2500; neighbours 5 Ni at 2.81–3.77 Å, 10 Al at 3.07–3.29 Å, 4 Tb at 3.65–4.05 Å
Al ×8 at 0.5000 0.3431 0.4454; neighbours 3 Ni at 2.46–2.50 Å, 3 Al at 2.68–2.87 Å, 5 Tb at 3.07–3.29 Å
Ni ×4 at 0.0000 0.2842 0.2500; neighbours 6 Al at 2.46–2.50 Å, 5 Tb at 2.81–3.77 Å
Volume 70.6 Å³ per formula unit, formation energy -2.62 eV per formula unit

TbNiAl
Space group P-62m (No. 189), 9 atoms in the conventional cell
Cell: a = 7.020 Å, c = 3.811 Å
Tb ×3 at 0.5819 0.0000 0.5000; neighbours 5 Ni at 2.84–2.94 Å, 6 Al at 3.09–3.18 Å, 6 Tb at 3.65–3.81 Å
Al ×3 at 0.2355 0.0000 0.0000; neighbours 4 Ni at 2.52–2.75 Å, 2 Al at 2.86 Å, 6 Tb at 3.09–3.18 Å
Ni ×1 at 0.0000 0.0000 0.5000; neighbours 6 Al at 2.52 Å, 3 Tb at 2.94 Å
Ni ×2 at 0.3333 0.6667 0.0000; neighbours 3 Al at 2.75 Å, 6 Tb at 2.84 Å
Volume 54.2 Å³ per formula unit, formation energy -1.81 eV per formula unit
Same arrangement of atoms: EuPdIn, PrAuCd, MgTmAu, CeRhSn

TbNiAl
Space group Amm2 (No. 38), 24 atoms in the conventional cell
Cell: a = 8.457 Å, b = 5.387 Å, c = 9.222 Å
Tb ×4 at 0.2046 0.0000 0.6667; neighbours 5 Ni at 2.94–3.20 Å, 7 Al at 3.12–3.20 Å, 4 Tb at 3.25–3.46 Å
Tb ×4 at 0.3235 0.0000 0.3312; neighbours 4 Tb at 2.99–3.25 Å, 7 Ni at 3.04–3.13 Å, 5 Al at 3.07–3.17 Å
Al ×4 at 0.2612 0.0000 0.0036; neighbours 4 Ni at 2.54–2.67 Å, 2 Al at 2.73 Å, 6 Tb at 3.07–3.17 Å
Al ×4 at 0.0000 0.2456 0.4132; neighbours 2 Ni at 2.63–2.71 Å, 4 Al at 2.65–2.74 Å, 6 Tb at 3.13–3.20 Å
Ni ×2 at 0.0000 0.0000 0.1668; neighbours 6 Al at 2.63–2.71 Å, 6 Tb at 3.13–3.20 Å
Ni ×4 at 0.5000 0.7509 0.5842; neighbours 2 Al at 2.54 Å, 4 Ni at 2.66–2.70 Å, 6 Tb at 2.94–3.08 Å
Ni ×2 at 0.5000 0.0000 0.8356; neighbours 2 Al at 2.55 Å, 4 Ni at 2.66–2.68 Å, 6 Tb at 2.94–3.08 Å
Volume 52.5 Å³ per formula unit, formation energy -1.58 eV per formula unit

TbNiAl4
Space group Cmcm (No. 63), 24 atoms in the conventional cell
Cell: a = 4.053 Å, b = 15.425 Å, c = 6.537 Å
Tb ×4 at 0.5000 0.1167 0.2500; neighbours 13 Al at 2.98–3.33 Å, 4 Ni at 3.17–3.67 Å, 2 Tb at 4.05 Å
Al ×8 at 0.0000 0.1890 0.5518; neighbours 3 Ni at 2.37–2.47 Å, 6 Al at 2.59–2.97 Å, 3 Tb at 3.04–3.26 Å
Al ×4 at 0.5000 0.5000 0.0000; neighbours 6 Al at 2.86–2.93 Å, 4 Tb at 3.17 Å
Al ×4 at 0.5000 0.0764 0.7500; neighbours 1 Ni at 2.30 Å, 8 Al at 2.86–2.97 Å, 3 Tb at 2.98–3.33 Å
Ni ×4 at 0.0000 0.2746 0.2500; neighbours 7 Al at 2.30–2.47 Å, 4 Tb at 3.17–3.67 Å
Volume 102.2 Å³ per formula unit, formation energy -3.51 eV per formula unit

TcNiAl2
Space group Fm-3m (No. 225), 16 atoms in the conventional cell
Cell: a = 5.900 Å
Al ×8 at 0.2500 0.7500 0.7500; neighbours 4 Ni at 2.55 Å, 4 Tc at 2.55 Å, 6 Al at 2.95 Å
Tc ×4 at 0.0000 0.0000 0.0000; neighbours 8 Al at 2.55 Å, 6 Ni at 2.95 Å
Ni ×4 at 0.0000 0.0000 0.5000; neighbours 8 Al at 2.55 Å, 6 Tc at 2.95 Å
Volume 51.4 Å³ per formula unit, formation energy -1.99 eV per formula unit
Same arrangement of atoms: LiZrPd2, Ta2VRe, NaCa2Rh, Ca2RhPd

ThNiAl
Space group P-62m (No. 189), 9 atoms in the conventional cell
Cell: a = 7.044 Å, c = 4.047 Å
Th ×3 at 0.0000 0.4204 0.0000; neighbours 6 Ni at 2.92–4.08 Å, 6 Al at 3.19–3.27 Å, 8 Th at 3.65–5.13 Å
Al ×3 at 0.0000 0.7706 0.5000; neighbours 4 Ni at 2.59–2.79 Å, 2 Al at 2.80 Å, 6 Th at 3.19–3.27 Å
Ni ×2 at 0.3333 0.6667 0.5000; neighbours 3 Al at 2.79 Å, 6 Th at 2.92 Å
Ni ×1 at 0.0000 0.0000 0.0000; neighbours 6 Al at 2.59 Å, 6 Th at 2.96–4.08 Å
Volume 58.0 Å³ per formula unit, formation energy -1.86 eV per formula unit

Th2Ni10Al15
Space group Immm (No. 71), 54 atoms in the conventional cell
Cell: a = 3.936 Å, b = 11.191 Å, c = 17.997 Å
Th ×4 at 0.0000 0.0000 0.7741; neighbours 10 Ni at 3.06–4.09 Å, 11 Al at 3.19–4.07 Å, 2 Th at 3.94 Å
Al ×8 at 0.5000 0.8050 0.2945; neighbours 4 Ni at 2.39–2.64 Å, 5 Al at 2.62–2.82 Å, 3 Th at 3.19–3.43 Å
Al ×2 at 0.0000 0.0000 0.0000; neighbours 4 Ni at 2.43 Å, 4 Al at 2.48 Å, 2 Th at 4.07 Å
Al ×8 at 0.5000 0.3760 0.8955; neighbours 4 Ni at 2.40–2.54 Å, 7 Al at 2.72–3.01 Å, 1 Th at 3.35 Å
Al ×4 at 0.0000 0.3823 0.0000; neighbours 4 Ni at 2.57–2.65 Å, 7 Al at 2.63–2.78 Å
Al ×8 at 0.0000 0.1747 0.9154; neighbours 6 Ni at 2.41–2.78 Å, 5 Al at 2.48–3.01 Å, 1 Th at 3.21 Å
Ni ×8 at 0.5000 0.1827 0.8381; neighbours 6 Al at 2.39–2.52 Å, 2 Ni at 2.53–2.95 Å, 3 Th at 3.06–4.09 Å
Ni ×4 at 0.5000 0.0000 0.3772; neighbours 8 Al at 2.43–2.64 Å, 2 Th at 3.36 Å
Ni ×4 at 0.5000 0.0000 0.9210; neighbours 6 Al at 2.43–2.78 Å, 5 Ni at 2.53–2.88 Å, 2 Th at 3.30 Å
Ni ×4 at 0.5000 0.2239 0.0000; neighbours 8 Al at 2.54–2.65 Å, 4 Ni at 2.88–2.95 Å
Volume 396.4 Å³ per formula unit, formation energy -14.21 eV per formula unit

---

## QNiAl (Amm2), Q = Sm, Tb, Er and Tm (±1.2 kcal/mol per atom)

| compound | a (Å) | b (Å) | c (Å) | volume per formula unit (Å³) | Q–Ni distance (Å) | formation energy (kcal/mol) |
| --- | --- | --- | --- | --- | --- | --- |
| SmNiAl | 8.484 | 5.439 | 9.313 | 53.7 | 2.95 | -35 |
| TbNiAl | 8.457 | 5.387 | 9.222 | 52.5 | 2.94 | -36 |
| ErNiAl | 8.406 | 5.333 | 9.125 | 51.1 | 2.91 | -39 |
| TmNiAl | 8.394 | 5.320 | 9.100 | 50.8 | 2.91 | -39 |